# Crystal structure (computed, from a machine-learned potential, ±5 kJ/mol per atom)

### Ce2Ni21B6
Space group Fm-3m (No. 225), 116 atoms in the conventional cell
Cell: a = 10.644 Å
Ce ×8 at 0.7500 0.7500 0.2500; neighbours 16 Ni at 2.53–2.93 Å
Ni ×4 at 0.5000 0.0000 0.5000; neighbours 12 Ni at 2.54 Å
Ni ×32 at 0.8871 0.8871 0.3871; neighbours 3 B at 2.12 Å, 9 Ni at 2.40–2.68 Å, 1 Ce at 2.53 Å
Ni ×48 at 0.1686 0.5000 0.6686; neighbours 2 B at 2.08 Å, 10 Ni at 2.45–2.68 Å, 2 Ce at 2.93 Å
B ×24 at 0.0000 0.7681 0.5000; neighbours 8 Ni at 2.08–2.12 Å
Volume 301.5 Å³ per formula unit, formation energy −936 kJ/mol
Same arrangement of atoms: Re2Co21B6, Zr2Ni21B6, Co21B6Ge2, Ni21B6Sb2